## Relaxed crystal structure (calculated, ±3 kJ/mol per atom)

### Sc2Te3
Space group C2/c (No. 15), 20 atoms in the conventional cell
Cell: a = 7.130 Å, b = 12.276 Å, c = 7.040 Å, β = 109.38 °
Sc ×4 at 0.5000 0.4142 0.7500
Sc ×4 at 0.5000 0.2501 0.2500
Te ×8 at 0.7511 0.9168 0.9998
Te ×4 at 0.2500 0.7500 0.0000
Volume 145.3 Å³ per formula unit, formation energy -669 kJ/mol